# Crystal structure (computed, machine-learned potential, ±0.7 kcal/mol per atom)

### Sr2NiNd2CrO8
Space group Amm2 (No. 38), 28 atoms in the conventional cell
Cell: a = 5.378 Å, b = 5.335 Å, c = 12.361 Å
Sr ×2 at 0.0000 0.0000 0.1456; neighbours 9 O at 2.41–2.70 Å
Sr ×2 at 0.5000 0.0000 0.3554; neighbours 9 O at 2.35–2.70 Å
Nd ×2 at 0.5000 0.5000 0.1383; neighbours 9 O at 2.25–2.73 Å
Nd ×2 at 0.0000 0.5000 0.3626; neighbours 9 O at 2.33–2.74 Å
Cr ×2 at 0.0000 0.0000 0.4985; neighbours 6 O at 1.84–2.17 Å
Ni ×2 at 0.5000 0.0000 0.0009; neighbours 6 O at 1.95–2.23 Å
O ×2 at 0.5000 0.5000 0.3202; neighbours 1 Ni at 2.23 Å, 3 Nd at 2.25–2.74 Å, 2 Sr at 2.70 Å
O ×2 at 0.0000 0.0000 0.3408; neighbours 1 Cr at 1.95 Å, 3 Sr at 2.41–2.70 Å, 2 Nd at 2.68 Å
O ×2 at 0.0000 0.5000 0.1740; neighbours 1 Cr at 2.17 Å, 3 Nd at 2.33–2.73 Å, 2 Sr at 2.69 Å
O ×2 at 0.5000 0.0000 0.1653; neighbours 1 Ni at 2.03 Å, 3 Sr at 2.35–2.70 Å, 2 Nd at 2.69 Å
O ×8 at 0.2414 0.7557 0.4996; neighbours 1 Cr at 1.84 Å, 1 Ni at 1.95 Å, 2 Nd at 2.53–2.56 Å, 2 Sr at 2.61 Å
Volume 177.3 Å³ per formula unit, formation energy -938 kcal/mol

# Crystal structures (±5 kJ/mol per atom)

Li4Be3P3BrO12
Space group P-43n (No. 218), 46 atoms in the conventional cell
Cell: a = 8.032 Å
Li ×8 at 0.3175 0.3175 0.6825; neighbours 3 O at 1.95 Å, 1 Br at 2.54 Å
Be ×6 at 0.0000 0.2500 0.5000; neighbours 4 O at 1.62 Å
P ×6 at 0.0000 0.5000 0.7500; neighbours 4 O at 1.53 Å
Br ×2 at 0.5000 0.5000 0.5000; neighbours 4 Li at 2.54 Å
O ×24 at 0.5821 0.8557 0.1358; neighbours 1 P at 1.53 Å, 1 Be at 1.62 Å, 1 Li at 1.95 Å
Volume 259.1 Å³ per formula unit, formation energy -6190 kJ/mol
Same arrangement of atoms: Li4Al3Ge3IO12, Na4Al3Ge3ClO12, Na4Ga3Si3ClO12, Li4Al3Si3ClO12

---

KLaC4O11
Space group P-1 (No. 2), 34 atoms in the conventional cell
Cell: a = 6.563 Å, b = 7.917 Å, c = 10.389 Å, α = 88.80 °, β = 87.95 °, γ = 80.97 °
K ×2 at 0.7551 0.8815 0.7573; neighbours 9 O at 2.68–3.17 Å
La ×2 at 0.0671 0.3887 0.7981; neighbours 9 O at 2.48–2.80 Å
C ×2 at 0.5885 0.2834 0.7850; neighbours 2 O at 1.25 Å, 1 C at 1.55 Å
C ×2 at 0.5472 0.4792 0.8037; neighbours 2 O at 1.25 Å, 1 C at 1.55 Å
C ×2 at 0.7270 0.0924 0.1322; neighbours 2 O at 1.16 Å
C ×2 at 0.0209 0.4040 0.4820; neighbours 2 O at 1.25 Å, 1 C at 1.55 Å
O ×2 at 0.4346 0.2099 0.7734; neighbours 1 C at 1.25 Å, 1 La at 2.60 Å, 1 K at 3.08 Å
O ×2 at 0.3629 0.5497 0.8070; neighbours 1 C at 1.25 Å, 1 La at 2.49 Å
O ×2 at 0.7743 0.2145 0.7807; neighbours 1 C at 1.26 Å, 1 La at 2.55 Å, 1 K at 2.68 Å
O ×2 at 0.7025 0.5517 0.8114; neighbours 1 C at 1.25 Å, 1 La at 2.53 Å, 1 K at 2.73 Å
O ×2 at 0.6005 0.1299 0.0576; neighbours 1 C at 1.16 Å, 1 K at 2.98 Å
O ×2 at 0.8518 0.0507 0.2080; neighbours 1 C at 1.16 Å, 1 K at 2.75 Å
O ×2 at 0.0766 0.2988 0.5703; neighbours 1 C at 1.25 Å, 1 La at 2.48 Å
O ×2 at 0.9961 0.3707 0.3669; neighbours 1 C at 1.25 Å, 1 La at 2.53 Å, 1 K at 2.69 Å
O ×2 at 0.4744 0.9409 0.5304; neighbours 1 O at 1.20 Å, 1 K at 3.03 Å
O ×2 at 0.1346 0.2146 0.0005; neighbours 1 O at 1.33 Å, 1 La at 2.50 Å, 1 K at 2.70 Å
O ×2 at 0.0210 0.6623 0.9685; neighbours 1 O at 1.33 Å, 2 La at 2.51–2.80 Å, 1 K at 3.17 Å
Volume 266.4 Å³ per formula unit, formation energy -2629 kJ/mol

---

Na3ScTi3Si3S3O24
Space group P1 (No. 1), 111 atoms in the conventional cell
Cell: a = 8.658 Å, b = 8.683 Å, c = 21.904 Å, α = 89.98 °, β = 89.87 °, γ = 60.20 °
Na: neighbours 6 to 8 O at 2.27–3.02 Å
Sc: neighbours 6 O at 1.94–2.40 Å
Ti: neighbours 6 O at 1.76–2.28 Å
Si: neighbours 4 O at 1.58–1.67 Å
S: neighbours 4 O at 1.44–1.50 Å
O: neighbours 0 to 1 S at 1.44–1.50 Å, 0 to 1 Sc at 1.94–2.40 Å, 0 to 1 Si at 1.58–1.67 Å, 0 to 2 Na at 2.27–3.02 Å, 0 to 1 Ti at 1.76–2.28 Å
Volume 476.3 Å³ per formula unit, formation energy -9341 kJ/mol

---

SrMgF4
Space group Cmc2_1 (No. 36), 24 atoms in the conventional cell
Cell: a = 3.920 Å, b = 14.360 Å, c = 5.583 Å
Sr ×4 at 0.5000 0.6583 0.0414; neighbours 9 F at 2.44–2.89 Å
Mg ×4 at 0.0000 0.5842 0.5952; neighbours 6 F at 1.93–2.01 Å
F ×4 at 0.0000 0.6616 0.3106; neighbours 1 Mg at 1.94 Å, 3 Sr at 2.47–2.89 Å
F ×4 at 0.5000 0.9658 0.4312; neighbours 2 Mg at 1.93–2.01 Å, 2 Sr at 2.72 Å
F ×4 at 0.0000 0.7014 0.7876; neighbours 1 Mg at 2.00 Å, 3 Sr at 2.44–2.50 Å
F ×4 at 0.5000 0.5846 0.6171; neighbours 2 Mg at 1.96 Å, 1 Sr at 2.59 Å
Volume 78.6 Å³ per formula unit, formation energy -2347 kJ/mol

---

CsMg6Co
Space group P4/mmm (No. 123), 8 atoms in the conventional cell
Cell: a = 7.966 Å, c = 3.215 Å
Cs ×1 at 0.0000 0.0000 0.0000; neighbours 2 Cs at 3.22 Å, 12 Mg at 3.87–3.98 Å
Mg ×2 at 0.5000 0.0000 0.0000; neighbours 10 Mg at 3.22–3.32 Å, 2 Cs at 3.98 Å
Mg ×4 at 0.6874 0.6874 0.5000; neighbours 2 Co at 2.65 Å, 8 Mg at 2.99–3.32 Å, 2 Cs at 3.87 Å
Co ×1 at 0.5000 0.5000 0.0000; neighbours 8 Mg at 2.65 Å, 2 Co at 3.22 Å
Volume 204.0 Å³ per formula unit, formation energy 148 kJ/mol

---

SrMgRu2O6
Space group Cm (No. 8), 20 atoms in the conventional cell
Cell: a = 5.607 Å, b = 9.205 Å, c = 5.249 Å, β = 107.78 °
Sr ×2 at 0.9584 0.0000 0.2162; neighbours 9 O at 2.33–3.29 Å
Mg ×2 at 0.3844 0.0000 0.8873; neighbours 4 O at 1.92–2.04 Å
Ru ×4 at 0.5111 0.8260 0.4859; neighbours 6 O at 1.95–2.08 Å
O ×4 at 0.2343 0.1635 0.6687; neighbours 1 Mg at 1.92 Å, 2 Ru at 2.00–2.06 Å, 1 Sr at 2.84 Å
O ×2 at 0.6749 0.0000 0.7298; neighbours 1 Mg at 2.04 Å, 2 Ru at 2.08 Å, 1 Sr at 2.56 Å
O ×4 at 0.7291 0.7901 0.2645; neighbours 2 Ru at 1.95 Å, 2 Sr at 2.38–3.04 Å
O ×2 at 0.3832 0.0000 0.2536; neighbours 1 Mg at 1.92 Å, 2 Ru at 2.01 Å, 2 Sr at 2.33–3.29 Å
Volume 129.0 Å³ per formula unit, formation energy -1620 kJ/mol